Relaxed crystal structures (calculated, ±6 kJ/mol per atom)

CsCoTmS3
Space group Cmcm (No. 63), 24 atoms in the conventional cell
Cell: a = 3.951 Å, b = 15.175 Å, c = 10.364 Å
Cs ×4; neighbours 8 S at 3.48–3.72 Å
Tm ×4; neighbours 6 S at 2.70 Å
Co ×4; neighbours 4 S at 2.29–2.38 Å
S ×8; neighbours 1 Co at 2.29 Å, 2 Tm at 2.70 Å, 3 Cs at 3.58–3.72 Å
S ×4; neighbours 2 Co at 2.38 Å, 2 Tm at 2.70 Å, 2 Cs at 3.48 Å
Volume 155.3 Å³ per formula unit, formation energy -927 kJ/mol

NpZn
Space group P-6m2 (No. 187), 2 atoms in the conventional cell
Cell: a = 2.818 Å, c = 5.336 Å
Np ×1; neighbours 6 Np at 2.82 Å, 6 Zn at 3.12 Å
Zn ×1; neighbours 6 Zn at 2.82 Å, 6 Np at 3.12 Å
Volume 36.7 Å³ per formula unit, formation energy 3 kJ/mol

Zr3Rh5
Space group Cmcm (No. 63), 32 atoms in the conventional cell
Cell: a = 8.598 Å, b = 7.030 Å, c = 8.560 Å
Zr ×4; neighbours 10 Rh at 2.59–3.96 Å, 10 Zr at 3.32–4.34 Å
Zr ×8; neighbours 10 Rh at 2.70–2.93 Å, 9 Zr at 3.32–4.28 Å
Rh ×8; neighbours 6 Zr at 2.59–2.93 Å, 7 Rh at 2.83–3.26 Å
Rh ×8; neighbours 6 Zr at 2.69–2.90 Å, 8 Rh at 2.78–3.52 Å
Rh ×4; neighbours 8 Rh at 2.78–3.02 Å, 6 Zr at 2.79–3.96 Å
Volume 129.3 Å³ per formula unit, formation energy -642 kJ/mol

NaBi12O20
Space group P1 (No. 1), 33 atoms in the conventional cell
Cell: a = 8.665 Å, b = 8.822 Å, c = 8.826 Å, α = 109.21 °, β = 108.94 °, γ = 109.46 °
Na ×1; neighbours 4 O at 2.32–2.38 Å
Bi ×1; neighbours 5 O at 2.05–2.60 Å
Bi ×1; neighbours 4 O at 2.06–2.34 Å
Bi ×1; neighbours 5 O at 2.09–2.70 Å
Bi ×1; neighbours 5 O at 2.04–2.56 Å
Bi ×1; neighbours 5 O at 2.06–2.56 Å
Bi ×1; neighbours 5 O at 2.08–2.55 Å
Bi ×1; neighbours 5 O at 1.99–2.14 Å
Bi ×1; neighbours 5 O at 2.06–2.59 Å
Bi ×1; neighbours 5 O at 2.06–2.73 Å
Bi ×1; neighbours 5 O at 2.05–2.42 Å
Bi ×1; neighbours 5 O at 2.06–2.40 Å
Bi ×1; neighbours 5 O at 2.09–2.70 Å
O ×1; neighbours 3 Bi at 2.16–2.34 Å
O ×1; neighbours 3 Bi at 2.06–2.70 Å
O ×1; neighbours 3 Bi at 2.06–2.55 Å
O ×1; neighbours 3 Bi at 2.06–2.60 Å
O ×1; neighbours 2 Bi at 2.00–2.56 Å, 1 Na at 2.32 Å
O ×1; neighbours 3 Bi at 2.16–2.56 Å, 1 Na at 2.38 Å
O ×1; neighbours 3 Bi at 2.06–2.52 Å
O ×1; neighbours 3 Bi at 2.18–2.27 Å
O ×1; neighbours 3 Bi at 1.99–2.73 Å
O ×1; neighbours 3 Bi at 2.05–2.51 Å
O ×1; neighbours 3 Bi at 2.09–2.41 Å
O ×1; neighbours 3 Bi at 2.08–2.53 Å
O ×1; neighbours 3 Bi at 2.17–2.59 Å
O ×1; neighbours 3 Bi at 2.04–2.35 Å
O ×1; neighbours 3 Bi at 2.21–2.47 Å, 1 Na at 2.34 Å
O ×1; neighbours 3 Bi at 2.15–2.38 Å, 1 Na at 2.34 Å
O ×1; neighbours 3 Bi at 2.06–2.70 Å
O ×1; neighbours 3 Bi at 2.05–2.64 Å
O ×1; neighbours 3 Bi at 2.06–2.42 Å
O ×1; neighbours 3 Bi at 2.11–2.35 Å
Volume 524.4 Å³ per formula unit, formation energy -3550 kJ/mol

CoNi2O4
Space group Fd-3m (No. 227), 56 atoms in the conventional cell
Cell: a = 8.137 Å
Co ×8; neighbours 4 O at 1.86 Å
Ni ×16; neighbours 6 O at 1.98 Å
O ×32; neighbours 1 Co at 1.86 Å, 3 Ni at 1.98 Å
Volume 67.4 Å³ per formula unit, formation energy -795 kJ/mol

BaS2O8
Space group C2/c (No. 15), 44 atoms in the conventional cell
Cell: a = 11.844 Å, b = 6.753 Å, c = 10.462 Å, β = 113.63 °
Ba ×4; neighbours 10 O at 2.62–3.22 Å
S ×8; neighbours 3 O at 1.45 Å, 1 S at 2.15 Å
O ×8; neighbours 1 S at 1.45 Å, 1 Ba at 2.75 Å
O ×8; neighbours 1 S at 1.45 Å, 1 Ba at 2.62 Å
O ×8; neighbours 1 S at 1.45 Å, 1 Ba at 2.68 Å
O ×8; neighbours 1 O at 1.21 Å, 2 Ba at 3.22 Å
Volume 191.7 Å³ per formula unit, formation energy -1717 kJ/mol

* * *

### Na3Si2PO8
Space group P2_12_12_1 (No. 19), 56 atoms in the conventional cell
Cell: a = 6.981 Å, b = 10.918 Å, c = 11.736 Å
Na ×4 at 0.9176 0.8060 0.6483; neighbours 4 O at 2.19–2.57 Å
Na ×4 at 0.3391 0.8023 0.1206; neighbours 4 O at 2.24–2.44 Å
Na ×4 at 0.6479 0.2697 0.6969; neighbours 4 O at 2.26–2.35 Å
Si ×4 at 0.4940 0.0550 0.4165; neighbours 5 O at 1.59–1.86 Å
Si ×4 at 0.8502 0.3985 0.1400; neighbours 4 O at 1.56–1.71 Å, 1 P at 2.44 Å
P ×4 at 0.4110 0.4735 0.5452; neighbours 3 O at 1.58–1.66 Å, 1 Si at 2.44 Å
O ×4 at 0.0407 0.8506 0.8153; neighbours 1 Si at 1.59 Å, 3 Na at 2.19–2.35 Å
O ×4 at 0.6101 0.5815 0.9579; neighbours 1 O at 1.54 Å, 1 Si at 1.67 Å, 1 Na at 2.24 Å
O ×4 at 0.7919 0.0186 0.9131; neighbours 1 P at 1.58 Å, 1 Si at 1.70 Å
O ×4 at 0.5706 0.1616 0.5314; neighbours 1 O at 1.54 Å, 1 Si at 1.86 Å, 2 Na at 2.34–2.44 Å
O ×4 at 0.5335 0.4688 0.6653; neighbours 1 P at 1.65 Å, 1 Si at 1.69 Å, 1 Na at 2.35 Å
O ×4 at 0.3693 0.2152 0.7809; neighbours 1 Si at 1.56 Å, 3 Na at 2.26–2.39 Å
O ×4 at 0.8732 0.5752 0.6167; neighbours 2 Si at 1.61–1.70 Å, 1 Na at 2.57 Å
O ×4 at 0.5188 0.6053 0.5171; neighbours 1 P at 1.66 Å, 1 Si at 1.71 Å, 1 Na at 2.28 Å
Volume 223.6 Å³ per formula unit, formation energy -2975 kJ/mol

### EuRhGe3
Space group I4mm (No. 107), 10 atoms in the conventional cell
Cell: a = 4.373 Å, c = 10.082 Å
Eu ×2 at 0.5000 0.5000 0.4986; neighbours 12 Ge at 3.21–3.39 Å, 5 Rh at 3.45–3.51 Å, 4 Eu at 4.37 Å
Ge ×4 at 0.0000 0.5000 0.2551; neighbours 2 Rh at 2.43 Å, 2 Ge at 2.71 Å, 4 Eu at 3.29–3.39 Å
Ge ×2 at 0.0000 0.0000 0.4145; neighbours 1 Rh at 2.38 Å, 4 Ge at 2.71 Å, 4 Eu at 3.21 Å
Rh ×2 at 0.5000 0.5000 0.1508; neighbours 5 Ge at 2.38–2.43 Å, 5 Eu at 3.45–3.51 Å
Volume 96.4 Å³ per formula unit, formation energy -312 kJ/mol
Same arrangement of atoms: EuRhSi3, GdCoSi3, LaFeGe3, EuNiSi3

### UCoAl
Space group P-62m (No. 189), 9 atoms in the conventional cell
Cell: a = 6.640 Å, c = 3.971 Å
U ×3 at 0.4230 0.4230 0.0000; neighbours 6 Co at 2.81–3.83 Å, 6 Al at 3.02–3.14 Å, 8 U at 3.44–4.87 Å
Al ×3 at 0.7652 0.7652 0.5000; neighbours 4 Co at 2.52–2.60 Å, 2 Al at 2.70 Å, 6 U at 3.02–3.14 Å
Co ×2 at 0.6667 0.3333 0.5000; neighbours 3 Al at 2.60 Å, 6 U at 2.81 Å
Co ×1 at 0.0000 0.0000 0.0000; neighbours 6 Al at 2.52 Å, 6 U at 2.81–3.83 Å
Volume 50.5 Å³ per formula unit, formation energy -110 kJ/mol

### Sr6Ca2Co7CuO20
Space group P1 (No. 1), 144 atoms in the conventional cell
Cell: a = 10.736 Å, b = 10.969 Å, c = 17.422 Å, α = 108.24 °, β = 107.83 °, γ = 90.11 °
Sr: neighbours 9 O at 2.36–3.18 Å
Ca: neighbours 8 O at 2.26–3.03 Å
Co: neighbours 4 to 6 O at 1.78–2.51 Å
Cu: neighbours 4 O at 1.88–2.10 Å
O: neighbours 0 to 2 Co at 1.78–2.51 Å, 0 to 4 Sr at 2.36–3.18 Å, 0 to 4 Ca at 2.26–3.03 Å, 0 to 2 Cu at 1.88–2.10 Å
Volume 461.0 Å³ per formula unit, formation energy -7179 kJ/mol

### KC60
Space group Pnnm (No. 58), 122 atoms in the conventional cell
Cell: a = 9.899 Å, b = 14.218 Å, c = 9.056 Å
K ×2 at 0.0000 0.5000 0.5000; neighbours 4 C at 3.43 Å
C ×8 at 0.6543 0.9669 0.4200; neighbours 3 C at 1.39–1.45 Å
C ×8 at 0.4390 0.4639 0.5868; neighbours 4 C at 1.51–1.59 Å
C ×8 at 0.4654 0.3716 0.6648; neighbours 3 C at 1.38–1.51 Å
C ×8 at 0.3119 0.4970 0.6642; neighbours 3 C at 1.38–1.52 Å, 1 K at 3.43 Å
C ×8 at 0.7235 0.3166 0.9229; neighbours 3 C at 1.40–1.44 Å
C ×4 at 0.2778 0.3047 0.0000; neighbours 3 C at 1.40–1.44 Å
C ×4 at 0.1854 0.3788 0.0000; neighbours 3 C at 1.40–1.45 Å
C ×8 at 0.3596 0.2862 0.8712; neighbours 3 C at 1.40–1.44 Å
C ×8 at 0.1730 0.4380 0.8710; neighbours 3 C at 1.40–1.45 Å
C ×8 at 0.6050 0.2872 0.8431; neighbours 3 C at 1.40–1.44 Å
C ×8 at 0.2152 0.6068 0.8432; neighbours 3 C at 1.39–1.44 Å
C ×8 at 0.5919 0.3447 0.7126; neighbours 3 C at 1.38–1.47 Å
C ×8 at 0.2948 0.5884 0.7126; neighbours 3 C at 1.38–1.47 Å
C ×8 at 0.3487 0.3440 0.7467; neighbours 3 C at 1.40–1.44 Å
C ×8 at 0.2537 0.4210 0.7463; neighbours 3 C at 1.40–1.44 Å
C ×8 at 0.4908 0.2566 0.9197; neighbours 3 C at 1.40–1.45 Å
Volume 637.3 Å³ per formula unit, formation energy 2201 kJ/mol

### C4HCl2NO3
Space group P2_1/c (No. 14), 44 atoms in the conventional cell
Cell: a = 10.152 Å, b = 5.118 Å, c = 12.063 Å, β = 112.10 °
H ×4 at 0.6066 0.3793 0.5053; neighbours 1 N at 1.03 Å
C ×4 at 0.4365 0.1661 0.1219; neighbours 2 O at 1.21–1.36 Å, 1 N at 1.35 Å
C ×4 at 0.2762 0.1808 0.2303; neighbours 2 O at 1.20–1.40 Å, 1 C at 1.45 Å
C ×4 at 0.7547 0.3618 0.4246; neighbours 1 C at 1.35 Å, 1 N at 1.37 Å, 1 Cl at 1.69 Å
C ×4 at 0.8025 0.4673 0.3441; neighbours 2 C at 1.35–1.45 Å, 1 Cl at 1.70 Å
N ×4 at 0.6376 0.4586 0.4406; neighbours 1 H at 1.03 Å, 2 C at 1.35 Å
Cl ×4 at 0.9504 0.3594 0.3239; neighbours 1 C at 1.70 Å
Cl ×4 at 0.8339 0.3952 0.0129; neighbours 1 C at 1.69 Å
O ×4 at 0.5366 0.2651 0.1066; neighbours 1 C at 1.21 Å
O ×4 at 0.3939 0.2663 0.2070; neighbours 2 C at 1.36–1.40 Å
O ×4 at 0.2506 0.2910 0.3073; neighbours 1 C at 1.20 Å
Volume 145.2 Å³ per formula unit, formation energy -604 kJ/mol

### CsNpO3
Space group Pm-3m (No. 221), 5 atoms in the conventional cell
Cell: a = 4.343 Å
Cs ×1 at 0.5000 0.5000 0.5000; neighbours 12 O at 3.07 Å
Np ×1 at 0.0000 0.0000 0.0000; neighbours 6 O at 2.17 Å
O ×3 at 0.0000 0.0000 0.5000; neighbours 2 Np at 2.17 Å, 4 Cs at 3.07 Å
Volume 81.9 Å³ per formula unit, formation energy -1391 kJ/mol
Same arrangement of atoms: ZnErO3, PbTiO3, BePtO3, BePaO3

### KMg2AlFeSi3O12
Space group P1 (No. 1), 20 atoms in the conventional cell
Cell: a = 5.217 Å, b = 5.257 Å, c = 10.122 Å, α = 86.05 °, β = 81.06 °, γ = 60.62 °
K ×1 at 0.4999 0.9965 0.0149; neighbours 12 O at 2.68–3.42 Å
Mg ×1 at 0.3384 0.3263 0.4958; neighbours 6 O at 2.04–2.13 Å
Mg ×1 at 0.6626 0.6767 0.4968; neighbours 6 O at 2.04–2.14 Å
Al ×1 at 0.0978 0.6717 0.2226; neighbours 4 O at 1.72–1.77 Å
Fe ×1 at 0.9930 0.9986 0.4958; neighbours 6 O at 1.77–2.15 Å
Si ×1 at 0.7650 0.3327 0.2195; neighbours 4 O at 1.60–1.67 Å
Si ×1 at 0.9061 0.3291 0.7731; neighbours 4 O at 1.61–1.63 Å
Si ×1 at 0.2411 0.6654 0.7733; neighbours 4 O at 1.60–1.63 Å
O ×1 at 0.0126 0.0149 0.1623; neighbours 1 Si at 1.61 Å, 1 Al at 1.72 Å, 2 K at 2.70–3.30 Å
O ×1 at 0.0516 0.9986 0.8320; neighbours 2 Si at 1.63 Å, 2 K at 3.18–3.20 Å
O ×1 at 0.8651 0.5697 0.1671; neighbours 1 Si at 1.60 Å, 1 Al at 1.72 Å, 2 K at 2.70–3.42 Å
O ×1 at 0.4590 0.4190 0.1656; neighbours 1 Si at 1.61 Å, 1 Al at 1.72 Å, 2 K at 2.68–3.39 Å
O ×1 at 0.0611 0.4930 0.8318; neighbours 2 Si at 1.63 Å, 2 K at 3.21–3.22 Å
O ×1 at 0.5554 0.5045 0.8338; neighbours 2 Si at 1.63 Å, 2 K at 3.14–3.24 Å
O ×1 at 0.0359 0.6743 0.3994; neighbours 1 Al at 1.77 Å, 1 Fe at 1.92 Å, 2 Mg at 2.04 Å
O ×1 at 0.7081 0.3317 0.3863; neighbours 1 Si at 1.67 Å, 1 Fe at 2.05 Å, 2 Mg at 2.08 Å
O ×1 at 0.9594 0.3290 0.6122; neighbours 1 Si at 1.61 Å, 1 Fe at 2.09 Å, 2 Mg at 2.13 Å
O ×1 at 0.3004 0.6628 0.6133; neighbours 1 Si at 1.60 Å, 2 Mg at 2.10 Å, 1 Fe at 2.15 Å
O ×1 at 0.3152 0.9986 0.4106; neighbours 1 Fe at 1.77 Å, 2 Mg at 2.04 Å
O ×1 at 0.6721 0.0070 0.5939; neighbours 1 Fe at 1.79 Å, 2 Mg at 2.07 Å
Volume 239.0 Å³ per formula unit, formation energy -5600 kJ/mol